Crystal structures (calculated, ±0.05 eV per atom)

### Li4Mn2Ti3V3O16
Space group P1 (No. 1), 28 atoms in the conventional cell
Cell: a = 5.839 Å, b = 5.859 Å, c = 9.809 Å, α = 89.36 °, β = 89.32 °, γ = 60.14 °
Li ×1 at 0.3395 0.3333 0.1076
Li ×1 at 0.9832 0.0053 0.0047
Li ×1 at 0.0120 0.0033 0.5040
Li ×1 at 0.6554 0.6764 0.6028
Ti ×1 at 0.1239 0.6578 0.7782
Ti ×1 at 0.6532 0.1987 0.7791
Ti ×1 at 0.8288 0.8206 0.2684
Mn ×1 at 0.3288 0.3229 0.5063
Mn ×1 at 0.6726 0.6522 0.0077
V ×1 at 0.1927 0.1301 0.7945
V ×1 at 0.8239 0.3281 0.2937
V ×1 at 0.3345 0.8190 0.2924
O ×1 at 0.1741 0.6889 0.3945
O ×1 at 0.4761 0.4941 0.6723
O ×1 at 0.3282 0.3374 0.8904
O ×1 at 0.0014 0.9970 0.6851
O ×1 at 0.0047 0.9999 0.1862
O ×1 at 0.6947 0.1680 0.3953
O ×1 at 0.0190 0.4813 0.6716
O ×1 at 0.4848 0.0340 0.6726
O ×1 at 0.8374 0.8440 0.8945
O ×1 at 0.1619 0.1553 0.3887
O ×1 at 0.5196 0.9698 0.1742
O ×1 at 0.9776 0.5125 0.1744
O ×1 at 0.6747 0.6692 0.3926
O ×1 at 0.3081 0.8542 0.8964
O ×1 at 0.5227 0.5160 0.1732
O ×1 at 0.8443 0.3084 0.8921
Volume 291.0 Å³ per formula unit, formation energy -75.05 eV per formula unit

### SrGd2O4
Space group Pnma (No. 62), 28 atoms in the conventional cell
Cell: a = 10.034 Å, b = 3.462 Å, c = 11.998 Å
Sr ×4 at 0.2510 0.7500 0.6486
Gd ×4 at 0.9271 0.2500 0.6131
Gd ×4 at 0.5851 0.7500 0.6103
O ×4 at 0.9290 0.2500 0.9198
O ×4 at 0.0062 0.2500 0.2840
O ×4 at 0.6322 0.2500 0.9836
O ×4 at 0.7837 0.7500 0.1817
Volume 104.2 Å³ per formula unit, formation energy -25.20 eV per formula unit

### Tb11Ge10
Space group I4/mmm (No. 139), 84 atoms in the conventional cell
Cell: a = 10.822 Å, c = 16.490 Å
Tb ×16 at 0.2517 0.0000 0.8106
Tb ×8 at 0.1821 0.1821 0.0000
Tb ×4 at 0.0000 0.0000 0.6602
Tb ×16 at 0.3202 0.0000 0.6032
Ge ×8 at 0.5000 0.8683 0.5000
Ge ×4 at 0.0000 0.0000 0.8911
Ge ×8 at 0.3806 0.3806 0.0000
Ge ×4 at 0.5000 0.0000 0.7500
Ge ×16 at 0.2105 0.2105 0.6825
Volume 482.8 Å³ per formula unit, formation energy -19.91 eV per formula unit
Same arrangement of atoms: La11Sn10

### RbBH4
Space group F-43m (No. 216), 24 atoms in the conventional cell
Cell: a = 6.840 Å
Rb ×4 at 0.0000 0.5000 0.5000
B ×4 at 0.5000 0.5000 0.5000
H ×16 at 0.3967 0.6033 0.3967
Volume 80.0 Å³ per formula unit, formation energy -2.65 eV per formula unit
Same arrangement of atoms: CsBH4, CsClO4

### Lu2Zr2O7
Space group Fd-3m (No. 227), 88 atoms in the conventional cell, origin choice 2
Cell: a = 10.359 Å
Lu ×16 at 0.7500 0.2500 0.5000
Zr ×16 at 0.2500 0.2500 0.5000
O ×8 at 0.6250 0.1250 0.6250
O ×48 at 0.1250 0.9071 0.6250
Volume 138.9 Å³ per formula unit, formation energy -41.79 eV per formula unit
Same arrangement of atoms: Pr2Ru2O7, Tb2Ti2O7, Co2Lu2O7, Ho2Sn2O7

### PrCuSn
Space group P6_3/mmc (No. 194), 6 atoms in the conventional cell
Cell: a = 4.516 Å, c = 7.881 Å
Pr ×2 at 0.0000 0.0000 0.5000
Cu ×2 at 0.3333 0.6667 0.2500
Sn ×2 at 0.3333 0.6667 0.7500
Volume 69.6 Å³ per formula unit, formation energy -2.15 eV per formula unit
Same arrangement of atoms: SmPdP, LiSrP, CePdAs, NdNiSb

---

Crystal structures (±0.7 kcal/mol per atom)

AgMgNiO2
Space group Cm (No. 8), 10 atoms in the conventional cell
Cell: a = 4.038 Å, b = 4.038 Å, c = 7.825 Å, β = 104.69 °
Mg ×2 at 0.6410 0.0000 0.3049; neighbours 5 O at 2.02–2.10 Å
Ni ×2 at 0.2785 0.0000 0.5845; neighbours 5 O at 2.02–2.10 Å
Ag ×2 at 0.4536 0.5000 0.9183; neighbours 1 O at 2.54 Å
O ×2 at 0.1423 0.0000 0.3076; neighbours 4 Mg at 2.02 Å, 1 Ni at 2.10 Å
O ×2 at 0.7773 0.0000 0.5825; neighbours 4 Ni at 2.02 Å, 1 Mg at 2.10 Å, 1 Ag at 2.54 Å
Volume 61.7 Å³ per formula unit, formation energy -162 kcal/mol

---

Ga6SnTe10
Space group C2 (No. 5), 68 atoms in the conventional cell
Cell: a = 14.403 Å, b = 14.373 Å, c = 10.157 Å, β = 90.19 °
Ga ×4 at 0.2102 0.3677 0.1193; neighbours 4 Te at 2.62–2.66 Å
Ga ×4 at 0.2197 0.6501 0.1626; neighbours 4 Te at 2.57–2.67 Å
Ga ×4 at 0.9563 0.3017 0.1719; neighbours 4 Te at 2.60–2.65 Å
Ga ×4 at 0.7531 0.4133 0.2551; neighbours 4 Te at 2.58–2.68 Å
Ga ×4 at 0.0409 0.7828 0.3348; neighbours 4 Te at 2.56–2.70 Å
Ga ×4 at 0.3589 0.4824 0.4241; neighbours 4 Te at 2.61–2.66 Å
Sn ×4 at 0.6379 0.6308 0.2495; neighbours 6 Te at 3.11–3.40 Å
Te ×2 at 0.0000 0.1746 0.0000; neighbours 2 Ga at 2.60 Å, 2 Sn at 3.28 Å
Te ×4 at 0.8799 0.4537 0.0717; neighbours 3 Ga at 2.64–2.68 Å
Te ×4 at 0.8002 0.7119 0.0812; neighbours 2 Ga at 2.62–2.65 Å, 1 Sn at 3.13 Å
Te ×4 at 0.3326 0.5028 0.1664; neighbours 3 Ga at 2.66 Å
Te ×4 at 0.0861 0.9083 0.1626; neighbours 2 Ga at 2.58–2.60 Å, 1 Sn at 3.40 Å
Te ×4 at 0.0590 0.6136 0.2595; neighbours 2 Ga at 2.56 Å
Te ×4 at 0.1001 0.3386 0.3213; neighbours 2 Ga at 2.62 Å, 1 Sn at 3.12 Å
Te ×4 at 0.8207 0.2499 0.3309; neighbours 3 Ga at 2.64–2.66 Å
Te ×4 at 0.8703 0.8010 0.4317; neighbours 3 Ga at 2.61–2.70 Å
Te ×4 at 0.7835 0.5394 0.4359; neighbours 2 Ga at 2.62 Å, 1 Sn at 3.11 Å
Te ×2 at 0.0000 0.0859 0.5000; neighbours 2 Ga at 2.63 Å, 2 Sn at 3.30 Å
Volume 525.7 Å³ per formula unit, formation energy -157 kcal/mol

---

Mg2Cr3GaS8
Space group R-3m (No. 166), 42 atoms in the conventional cell
Cell: a = 7.171 Å, c = 17.617 Å
Mg ×6 at 0.6667 0.3333 0.2088; neighbours 4 S at 2.41–2.42 Å
Cr ×9 at 0.1667 0.3333 0.3333; neighbours 6 S at 2.41 Å
Ga ×3 at 0.3333 0.6667 0.1667; neighbours 6 S at 2.44 Å
S ×6 at 0.6667 0.3333 0.0713; neighbours 3 Cr at 2.42 Å, 1 Mg at 2.42 Å
S ×18 at 0.1821 0.3642 0.0781; neighbours 1 Mg at 2.41 Å, 2 Cr at 2.41 Å, 1 Ga at 2.44 Å
Volume 261.5 Å³ per formula unit, formation energy -366 kcal/mol